## Crystal structures (calculated, ±1.2 kcal/mol per atom)

### Nd2Ni12P5
Space group P2_1/m (No. 11), 38 atoms in the conventional cell
Cell: a = 10.792 Å, b = 3.647 Å, c = 13.082 Å, β = 107.98 °
Nd ×2; neighbours 4 P at 2.94–2.97 Å, 14 Ni at 2.95–3.45 Å, 2 Nd at 3.65 Å
Nd ×2; neighbours 7 P at 3.03–3.11 Å, 14 Ni at 3.20–3.67 Å, 2 Nd at 3.65 Å
Ni ×2; neighbours 2 P at 2.19–2.27 Å, 8 Ni at 2.50–2.83 Å, 2 Nd at 2.95 Å
Ni ×2; neighbours 3 P at 2.14–2.32 Å, 7 Ni at 2.37–2.58 Å, 2 Nd at 3.17–3.44 Å
Ni ×2; neighbours 2 P at 2.30 Å, 9 Ni at 2.40–2.65 Å, 1 Nd at 3.36 Å
Ni ×2; neighbours 2 P at 2.26 Å, 9 Ni at 2.37–2.73 Å, 1 Nd at 3.35 Å
Ni ×2; neighbours 4 P at 2.19–2.40 Å, 5 Ni at 2.49–2.58 Å, 3 Nd at 3.20–3.45 Å
Ni ×2; neighbours 4 P at 2.17–2.41 Å, 5 Ni at 2.49–2.60 Å, 3 Nd at 3.24–3.67 Å
Ni ×2; neighbours 3 P at 2.18–2.33 Å, 6 Ni at 2.49–2.68 Å, 3 Nd at 3.10–3.32 Å
Ni ×2; neighbours 3 P at 2.17–2.31 Å, 7 Ni at 2.40–2.59 Å, 2 Nd at 3.14–3.41 Å
Ni ×2; neighbours 3 P at 2.23–2.28 Å, 6 Ni at 2.47–2.63 Å, 3 Nd at 3.19–3.29 Å
Ni ×2; neighbours 2 P at 2.21–2.27 Å, 8 Ni at 2.46–2.73 Å, 2 Nd at 2.97 Å
Ni ×2; neighbours 3 P at 2.25–2.28 Å, 6 Ni at 2.47–2.63 Å, 3 Nd at 3.19–3.29 Å
Ni ×2; neighbours 3 P at 2.18–2.32 Å, 6 Ni at 2.49–2.83 Å, 3 Nd at 3.15–3.51 Å
P ×2; neighbours 7 Ni at 2.17–2.41 Å, 2 Nd at 3.11 Å
P ×2; neighbours 7 Ni at 2.19–2.31 Å, 2 Nd at 3.03 Å
P ×2; neighbours 7 Ni at 2.14–2.40 Å, 2 Nd at 2.94 Å
P ×2; neighbours 7 Ni at 2.21–2.32 Å, 2 Nd at 3.06 Å
P ×2; neighbours 6 Ni at 2.27 Å, 3 Nd at 2.97–3.05 Å
Volume 244.9 Å³ per formula unit, formation energy -321 kcal/mol

---

### Nd25Ni49P33
Space group P-6m2 (No. 187), 107 atoms in the conventional cell
Cell: a = 22.125 Å, c = 3.887 Å
Nd ×6; neighbours 7 P at 2.96–3.65 Å, 8 Ni at 2.99–3.09 Å, 6 Nd at 3.89–4.05 Å
Nd ×3; neighbours 8 P at 2.95–3.71 Å, 10 Ni at 2.96–3.10 Å, 4 Nd at 3.89–3.91 Å
Nd ×3; neighbours 12 Ni at 2.92–3.15 Å, 6 P at 3.06–3.66 Å, 4 Nd at 3.89–4.05 Å
Nd ×6; neighbours 7 P at 2.97–3.62 Å, 8 Ni at 2.99–3.08 Å, 6 Nd at 3.89–4.01 Å
Nd ×1; neighbours 6 P at 2.99 Å, 6 Ni at 3.01 Å, 8 Nd at 3.89–3.97 Å
Nd ×3; neighbours 7 P at 2.98–3.62 Å, 8 Ni at 3.00–3.07 Å, 6 Nd at 3.89–3.98 Å
Nd ×3; neighbours 6 P at 2.99 Å, 6 Ni at 2.99–3.02 Å, 8 Nd at 3.89–3.98 Å
Ni ×6; neighbours 4 P at 2.31–2.34 Å, 4 Ni at 2.65–2.75 Å, 4 Nd at 3.09–3.15 Å
Ni ×6; neighbours 3 P at 2.22–2.36 Å, 6 Ni at 2.39–2.78 Å, 3 Nd at 3.05 Å
Ni ×6; neighbours 4 P at 2.30–2.34 Å, 4 Ni at 2.76–2.78 Å, 4 Nd at 3.06–3.09 Å
Ni ×3; neighbours 3 P at 2.25–2.30 Å, 6 Nd at 3.02–3.07 Å
Ni ×3; neighbours 8 Ni at 2.37–2.50 Å, 2 Nd at 2.92 Å
Ni ×3; neighbours 3 P at 2.26–2.29 Å, 6 Nd at 2.99–3.01 Å
Ni ×3; neighbours 1 P at 2.16 Å, 10 Ni at 2.46–2.78 Å, 2 Nd at 3.08 Å
Ni ×1; neighbours 3 P at 2.29 Å, 6 Nd at 2.99 Å
Ni ×6; neighbours 4 P at 2.31–2.35 Å, 4 Ni at 2.75–2.78 Å, 4 Nd at 3.08 Å
Ni ×3; neighbours 4 P at 2.31–2.34 Å, 4 Ni at 2.76 Å, 4 Nd at 3.07 Å
Ni ×3; neighbours 3 P at 2.27 Å, 6 Nd at 2.96–3.01 Å
Ni ×6; neighbours 3 P at 2.26–2.29 Å, 6 Nd at 2.99–3.02 Å
P ×3; neighbours 7 Ni at 2.16–2.36 Å, 4 Nd at 2.95–3.66 Å
P ×3; neighbours 3 Ni at 2.29 Å, 6 Nd at 3.00–3.02 Å
P ×3; neighbours 3 Ni at 2.29 Å, 6 Nd at 2.99–3.01 Å
P ×3; neighbours 5 Ni at 2.26–2.33 Å, 5 Nd at 2.98–3.62 Å
P ×6; neighbours 5 Ni at 2.26–2.35 Å, 5 Nd at 2.98–3.62 Å
P ×6; neighbours 5 Ni at 2.22–2.34 Å, 5 Nd at 2.96–3.71 Å
P ×3; neighbours 3 Ni at 2.28 Å, 6 Nd at 2.99–3.02 Å
P ×6; neighbours 5 Ni at 2.27–2.34 Å, 5 Nd at 2.97–3.65 Å
Volume 1647.8 Å³ per formula unit, formation energy -2641 kcal/mol
Same arrangement of atoms: Ce25Ni49P33

---

### Nd2Ni7P4
Space group Pmn2_1 (No. 31), 26 atoms in the conventional cell
Cell: a = 3.739 Å, b = 9.190 Å, c = 10.368 Å
Nd ×2; neighbours 6 P at 2.96–3.77 Å, 12 Ni at 2.97–3.52 Å, 3 Nd at 3.74–4.15 Å
Nd ×2; neighbours 7 P at 2.87–3.76 Å, 11 Ni at 2.98–3.28 Å, 3 Nd at 3.74–4.15 Å
Ni ×2; neighbours 3 P at 2.18–2.33 Å, 6 Ni at 2.46–2.93 Å, 3 Nd at 3.10–3.13 Å
Ni ×2; neighbours 3 P at 2.15–2.32 Å, 7 Ni at 2.41–2.69 Å, 2 Nd at 3.02–3.14 Å
Ni ×2; neighbours 3 P at 2.17–2.30 Å, 6 Ni at 2.49–2.93 Å, 3 Nd at 3.05–3.18 Å
Ni ×2; neighbours 4 P at 2.28–2.37 Å, 5 Ni at 2.46–2.69 Å, 3 Nd at 2.98–3.15 Å
Ni ×2; neighbours 4 P at 2.32–2.44 Å, 3 Ni at 2.49–2.71 Å, 5 Nd at 3.02–3.52 Å
Ni ×2; neighbours 4 P at 2.25–2.37 Å, 5 Ni at 2.41–2.69 Å, 3 Nd at 2.97–3.28 Å
Ni ×2; neighbours 4 P at 2.26–2.37 Å, 4 Ni at 2.60–2.64 Å, 4 Nd at 3.13–3.23 Å
P ×2; neighbours 7 Ni at 2.17–2.37 Å, 3 Nd at 2.91–3.77 Å
P ×2; neighbours 5 Ni at 2.25–2.44 Å, 4 Nd at 2.93–2.98 Å
P ×2; neighbours 7 Ni at 2.15–2.37 Å, 3 Nd at 2.87–3.76 Å
P ×2; neighbours 6 Ni at 2.18–2.42 Å, 3 Nd at 2.96–3.03 Å
Volume 178.1 Å³ per formula unit, formation energy -276 kcal/mol

---

### Nd12Ni6Pb
Space group Im-3 (No. 204), 38 atoms in the conventional cell
Cell: a = 9.889 Å
Nd ×24; neighbours 4 Ni at 2.69–3.57 Å, 1 Pb at 3.53 Å, 10 Nd at 3.65–3.88 Å
Ni ×12; neighbours 1 Ni at 2.45 Å, 8 Nd at 2.69–3.57 Å
Pb ×2; neighbours 12 Nd at 3.53 Å
Volume 483.5 Å³ per formula unit, formation energy -146 kcal/mol
Same arrangement of atoms: Y12Ni6In, La12Co6Pb, Pr12Co6Pb, Nd12Co6Sn

---

### Nd5Ru3NiSi10
Space group Pm (No. 6), 38 atoms in the conventional cell
Cell: a = 4.274 Å, b = 4.045 Å, c = 40.745 Å, β = 92.42 °
Nd ×1; neighbours 10 Si at 3.15–3.31 Å, 4 Ru at 3.18–3.21 Å, 1 Ni at 3.57 Å, 6 Nd at 3.99–4.27 Å
Nd ×1; neighbours 10 Si at 3.14–3.30 Å, 4 Ru at 3.20 Å, 1 Ni at 3.59 Å, 6 Nd at 4.05–4.27 Å
Nd ×1; neighbours 10 Si at 3.09–3.33 Å, 4 Ru at 3.27 Å, 6 Nd at 3.96–4.27 Å
Nd ×1; neighbours 10 Si at 3.08–3.35 Å, 4 Ru at 3.28 Å, 6 Nd at 3.83–4.27 Å
Nd ×1; neighbours 10 Si at 2.97–3.62 Å, 5 Ru at 3.17–3.46 Å, 6 Nd at 3.80–4.27 Å
Nd ×1; neighbours 10 Si at 3.04–3.24 Å, 4 Ni at 3.16–3.18 Å, 1 Ru at 3.51 Å, 6 Nd at 4.05–4.27 Å
Nd ×1; neighbours 10 Si at 3.04–3.26 Å, 4 Ni at 3.16 Å, 1 Ru at 3.50 Å, 6 Nd at 3.96–4.27 Å
Nd ×1; neighbours 10 Si at 2.97–3.16 Å, 1 Ru at 3.28 Å, 6 Nd at 3.83–4.27 Å
Nd ×1; neighbours 10 Si at 2.97–3.17 Å, 1 Ru at 3.28 Å, 6 Nd at 3.80–4.27 Å
Nd ×1; neighbours 10 Si at 2.96–3.60 Å, 5 Ru at 3.16–3.44 Å, 6 Nd at 3.99–4.27 Å
Si ×1; neighbours 2 Ru at 2.37 Å, 2 Ni at 2.39 Å, 4 Nd at 3.04–3.29 Å
Si ×1; neighbours 2 Ru at 2.37 Å, 2 Ni at 2.40 Å, 4 Nd at 3.04–3.30 Å
Si ×1; neighbours 2 Ru at 2.31 Å, 4 Nd at 2.97–3.33 Å
Si ×1; neighbours 2 Ru at 2.31 Å, 4 Nd at 2.97–3.35 Å
Si ×1; neighbours 4 Ru at 2.30–2.37 Å, 2 Si at 2.50 Å, 4 Nd at 2.97–3.62 Å
Si ×1; neighbours 2 Ni at 2.32 Å, 2 Ru at 2.44 Å, 4 Nd at 3.14–3.18 Å
Si ×1; neighbours 2 Ni at 2.33 Å, 2 Ru at 2.44 Å, 4 Nd at 3.15–3.17 Å
Si ×1; neighbours 2 Ru at 2.39 Å, 4 Nd at 3.08–3.22 Å
Si ×1; neighbours 2 Ru at 2.38 Å, 4 Nd at 3.09–3.22 Å
Si ×1; neighbours 4 Ru at 2.29–2.36 Å, 2 Si at 2.50 Å, 4 Nd at 2.96–3.60 Å
Si ×1; neighbours 1 Ni at 2.26 Å, 2 Si at 2.43 Å, 6 Nd at 3.13–3.26 Å
Si ×1; neighbours 1 Ni at 2.26 Å, 2 Si at 2.45 Å, 6 Nd at 3.13–3.16 Å
Si ×1; neighbours 2 Si at 2.50 Å, 6 Nd at 3.06–3.22 Å
Si ×1; neighbours 2 Si at 2.52 Å, 6 Nd at 3.05–3.22 Å
Si ×1; neighbours 1 Ru at 2.39 Å, 2 Si at 2.47 Å, 6 Nd at 3.06–3.31 Å
Si ×1; neighbours 1 Ru at 2.36 Å, 2 Si at 2.47 Å, 6 Nd at 3.13–3.18 Å
Si ×1; neighbours 1 Ru at 2.36 Å, 2 Si at 2.43 Å, 6 Nd at 3.14–3.24 Å
Si ×1; neighbours 1 Ru at 2.38 Å, 2 Si at 2.45 Å, 6 Nd at 3.09–3.26 Å
Si ×1; neighbours 1 Ru at 2.38 Å, 2 Si at 2.50 Å, 6 Nd at 3.08–3.16 Å
Si ×1; neighbours 1 Ru at 2.40 Å, 2 Si at 2.52 Å, 6 Nd at 3.06–3.17 Å
Ni ×1; neighbours 5 Si at 2.26–2.41 Å, 5 Nd at 3.16–3.57 Å
Ni ×1; neighbours 5 Si at 2.26–2.40 Å, 5 Nd at 3.16–3.59 Å
Ru ×1; neighbours 5 Si at 2.30–2.39 Å, 2 Ru at 3.11 Å, 5 Nd at 3.16–3.46 Å
Ru ×1; neighbours 5 Si at 2.36–2.45 Å, 5 Nd at 3.18–3.51 Å
Ru ×1; neighbours 5 Si at 2.36–2.44 Å, 5 Nd at 3.20–3.50 Å
Ru ×1; neighbours 5 Si at 2.31–2.39 Å, 5 Nd at 3.27 Å
Ru ×1; neighbours 5 Si at 2.31–2.39 Å, 5 Nd at 3.28 Å
Ru ×1; neighbours 5 Si at 2.29–2.40 Å, 2 Ru at 3.11 Å, 5 Nd at 3.17–3.45 Å
Volume 351.9 Å³ per formula unit, formation energy -325 kcal/mol

---

### NiNd4S7
Space group P6_3 (No. 173), 24 atoms in the conventional cell
Cell: a = 9.666 Å, c = 6.715 Å
Nd ×2; neighbours 7 S at 2.60–3.79 Å
Nd ×6; neighbours 8 S at 2.67–3.81 Å
Ni ×2; neighbours 6 S at 2.47–2.63 Å
S ×6; neighbours 5 Nd at 2.66–3.81 Å
S ×2; neighbours 4 Nd at 2.60–2.67 Å
S ×6; neighbours 2 Ni at 2.47–2.63 Å, 4 Nd at 2.78–3.79 Å
Volume 271.7 Å³ per formula unit, formation energy -539 kcal/mol
Same arrangement of atoms: CoPr4S7, CoNd4S7

---

### NdNi4Si
Space group Cmmm (No. 65), 12 atoms in the conventional cell
Cell: a = 5.122 Å, b = 8.227 Å, c = 3.956 Å
Nd ×2; neighbours 14 Ni at 2.81–3.13 Å, 4 Si at 3.24 Å, 6 Nd at 3.96–4.85 Å
Si ×2; neighbours 8 Ni at 2.37–2.42 Å, 4 Nd at 3.24 Å
Ni ×4; neighbours 2 Si at 2.37 Å, 7 Ni at 2.47–2.97 Å, 3 Nd at 2.81–2.87 Å
Ni ×4; neighbours 2 Si at 2.42 Å, 6 Ni at 2.47–2.56 Å, 4 Nd at 3.13 Å
Volume 83.4 Å³ per formula unit, formation energy -77 kcal/mol

---

### Nd15Ni2Si7
Space group Fmm2 (No. 42), 192 atoms in the conventional cell
Cell: a = 10.680 Å, b = 41.213 Å, c = 10.985 Å
Nd ×8; neighbours 2 Ni at 2.87–3.20 Å, 4 Si at 3.10–3.41 Å, 8 Nd at 3.41–3.54 Å
Nd ×16; neighbours 1 Ni at 2.90 Å, 5 Si at 3.10–3.49 Å, 9 Nd at 3.38–4.96 Å
Nd ×8; neighbours 4 Si at 3.05–3.13 Å, 1 Ni at 3.26 Å, 11 Nd at 3.26–4.16 Å
Nd ×8; neighbours 1 Ni at 3.00 Å, 4 Si at 3.03–3.14 Å, 11 Nd at 3.29–4.07 Å
Nd ×8; neighbours 4 Si at 3.06–3.13 Å, 1 Ni at 3.24 Å, 11 Nd at 3.29–4.16 Å
Nd ×8; neighbours 5 Si at 3.01–3.14 Å, 11 Nd at 3.29–4.03 Å
Nd ×8; neighbours 4 Si at 3.04–3.12 Å, 1 Ni at 3.11 Å, 11 Nd at 3.26–4.14 Å
Nd ×8; neighbours 5 Si at 3.01–3.14 Å, 11 Nd at 3.29–4.03 Å
Nd ×16; neighbours 1 Ni at 2.99 Å, 4 Si at 3.03–3.23 Å, 11 Nd at 3.32–4.15 Å
Nd ×16; neighbours 2 Ni at 2.92–2.98 Å, 3 Si at 3.03–3.26 Å, 11 Nd at 3.32–4.10 Å
Nd ×16; neighbours 1 Ni at 2.99 Å, 4 Si at 3.03–3.23 Å, 11 Nd at 3.31–4.09 Å
Si ×16; neighbours 10 Nd at 3.12–3.41 Å
Si ×8; neighbours 10 Nd at 3.13–3.49 Å
Si ×8; neighbours 1 Ni at 2.48 Å, 8 Nd at 3.01–3.23 Å
Si ×8; neighbours 1 Si at 2.48 Å, 8 Nd at 3.03–3.10 Å
Si ×16; neighbours 1 Si at 2.49 Å, 8 Nd at 3.04–3.10 Å
Ni ×8; neighbours 1 Si at 2.48 Å, 8 Nd at 2.90–3.26 Å
Ni ×4; neighbours 1 Ni at 2.61 Å, 8 Nd at 2.92–3.20 Å
Ni ×4; neighbours 1 Ni at 2.61 Å, 8 Nd at 2.87–3.11 Å
Volume 604.4 Å³ per formula unit, formation energy -321 kcal/mol